Crystal structures (computed, machine-learned potential, ±0.05 eV per atom)

Li4MnSi2O7
Space group Cc (No. 9), 56 atoms in the conventional cell
Cell: a = 13.253 Å, b = 5.398 Å, c = 7.987 Å, β = 95.42 °
Li ×4 at 0.9213 0.6587 0.1238; neighbours 4 O at 1.90–2.17 Å
Li ×4 at 0.7937 0.6773 0.4062; neighbours 4 O at 1.89–2.01 Å
Li ×4 at 0.7238 0.8533 0.0536; neighbours 4 O at 1.97–2.03 Å
Li ×4 at 0.9944 0.1900 0.9775; neighbours 4 O at 1.89–2.14 Å
Mn ×4 at 0.6489 0.3413 0.2002; neighbours 4 O at 2.02–2.05 Å
Si ×4 at 0.8654 0.1702 0.2642; neighbours 4 O at 1.60–1.71 Å
Si ×4 at 0.5739 0.8370 0.3288; neighbours 4 O at 1.62–1.69 Å
O ×4 at 0.9742 0.1859 0.3969; neighbours 2 Si at 1.69–1.71 Å, 2 Li at 2.14–2.17 Å
O ×4 at 0.8889 0.3161 0.0974; neighbours 1 Si at 1.60 Å, 3 Li at 1.89–1.91 Å
O ×4 at 0.8372 0.8845 0.2302; neighbours 1 Si at 1.60 Å, 3 Li at 1.90–1.97 Å
O ×4 at 0.7787 0.3124 0.3607; neighbours 1 Si at 1.64 Å, 2 Li at 1.98–2.01 Å, 1 Mn at 2.05 Å
O ×4 at 0.6663 0.8161 0.4757; neighbours 1 Si at 1.62 Å, 2 Li at 1.97–2.02 Å, 1 Mn at 2.02 Å
O ×4 at 0.6066 0.6985 0.1613; neighbours 1 Si at 1.63 Å, 2 Li at 1.99–2.03 Å, 1 Mn at 2.02 Å
O ×4 at 0.5421 0.1230 0.2940; neighbours 1 Si at 1.62 Å, 2 Li at 1.93–2.01 Å, 1 Mn at 2.04 Å
Volume 142.2 Å³ per formula unit, formation energy -38.55 eV per formula unit

---

AgH2As3O9
Space group P-1 (No. 2), 30 atoms in the conventional cell
Cell: a = 7.140 Å, b = 7.650 Å, c = 7.847 Å, α = 111.00 °, β = 106.39 °, γ = 105.39 °
Ag ×2 at 0.2915 0.8344 0.0413; neighbours 6 O at 2.32–2.74 Å
As ×2 at 0.3755 0.3543 0.1678; neighbours 4 O at 1.62–1.72 Å
As ×2 at 0.1824 0.8307 0.4537; neighbours 4 O at 1.63–1.72 Å
As ×2 at 0.1559 0.4362 0.4756; neighbours 6 O at 1.79–1.84 Å, 1 As at 2.72 Å
H ×2 at 0.8590 0.6213 0.0706; neighbours 1 O at 1.01 Å
H ×2 at 0.6492 0.8200 0.3951; neighbours 1 O at 0.98 Å
O ×2 at 0.2892 0.4753 0.0385; neighbours 1 H at 1.01 Å, 1 As at 1.70 Å, 1 Ag at 2.74 Å
O ×2 at 0.4038 0.1508 0.0402; neighbours 1 As at 1.62 Å, 2 Ag at 2.34–2.42 Å
O ×2 at 0.0897 0.7877 0.2201; neighbours 1 As at 1.63 Å, 1 Ag at 2.32 Å
O ×2 at 0.1938 0.2888 0.2620; neighbours 2 As at 1.72–1.79 Å
O ×2 at 0.9141 0.4366 0.3214; neighbours 2 As at 1.81–1.82 Å, 1 Ag at 2.52 Å
O ×2 at 0.6067 0.5580 0.3563; neighbours 2 As at 1.72–1.81 Å
O ×2 at 0.6175 0.9326 0.3821; neighbours 1 H at 0.98 Å, 1 As at 1.70 Å, 1 Ag at 2.69 Å
O ×2 at 0.0105 0.1873 0.4556; neighbours 2 As at 1.72–1.84 Å
O ×2 at 0.6854 0.3161 0.4994; neighbours 2 As at 1.72–1.84 Å
Volume 175.1 Å³ per formula unit, formation energy -18.54 eV per formula unit

---

MgFe2V2O8
Space group Pm (No. 6), 13 atoms in the conventional cell
Cell: a = 5.104 Å, b = 6.256 Å, c = 5.260 Å, β = 112.53 °
Mg ×1 at 0.4276 0.5000 0.8437; neighbours 6 O at 1.95–2.48 Å
V ×1 at 0.6642 0.5000 0.3773; neighbours 4 O at 1.67–1.80 Å
V ×1 at 0.3503 0.0000 0.6368; neighbours 4 O at 1.71–1.73 Å
Fe ×2 at 0.0070 0.2374 0.0092; neighbours 6 O at 2.06–2.20 Å
O ×1 at 0.7123 0.0000 0.7740; neighbours 1 V at 1.71 Å, 2 Fe at 2.14 Å
O ×1 at 0.2924 0.5000 0.1940; neighbours 1 V at 1.77 Å, 2 Fe at 2.16 Å, 1 Mg at 2.20 Å
O ×1 at 0.7641 0.5000 0.7454; neighbours 1 V at 1.80 Å, 1 Mg at 1.97 Å, 2 Fe at 2.20 Å
O ×1 at 0.2235 0.0000 0.2808; neighbours 1 V at 1.73 Å, 2 Fe at 2.06 Å
O ×2 at 0.2326 0.7743 0.7489; neighbours 1 V at 1.72 Å, 1 Mg at 1.95 Å, 1 Fe at 2.10 Å
O ×2 at 0.7619 0.2931 0.2347; neighbours 1 V at 1.67 Å, 1 Fe at 2.06 Å, 1 Mg at 2.48 Å
Volume 155.1 Å³ per formula unit, formation energy -28.53 eV per formula unit

---

NaMn2O4
Space group Pm (No. 6), 14 atoms in the conventional cell
Cell: a = 2.930 Å, b = 9.646 Å, c = 4.998 Å, β = 102.47 °
Na ×1 at 0.5765 0.0000 0.2109; neighbours 8 O at 2.20–2.70 Å
Na ×1 at 0.4290 0.5000 0.7932; neighbours 8 O at 2.20–2.57 Å
Mn ×2 at 0.1403 0.6793 0.2737; neighbours 6 O at 1.84–2.02 Å
Mn ×2 at 0.8336 0.1752 0.7176; neighbours 6 O at 1.84–2.51 Å
O ×2 at 0.7510 0.3541 0.5238; neighbours 3 Mn at 1.89–1.98 Å, 2 Na at 2.29–2.57 Å
O ×2 at 0.1943 0.1456 0.4528; neighbours 3 Mn at 1.89–2.07 Å, 2 Na at 2.30–2.40 Å
O ×1 at 0.9271 0.0000 0.8631; neighbours 2 Mn at 1.84 Å, 2 Na at 2.20–2.28 Å
O ×1 at 0.0912 0.5000 0.1447; neighbours 2 Mn at 1.84 Å, 2 Na at 2.20–2.32 Å
O ×2 at 0.5684 0.2627 0.0258; neighbours 4 Mn at 1.94–2.51 Å, 2 Na at 2.56–2.70 Å
Volume 69.0 Å³ per formula unit, formation energy -13.51 eV per formula unit